Relaxed crystal structure (computed, from a machine-learned potential, ±3 kJ/mol per atom)

### Na2SnTeO6
Space group P2_1/c (No. 14), 20 atoms in the conventional cell
Cell: a = 5.368 Å, b = 5.442 Å, c = 9.344 Å, β = 125.07 °
Na ×4; neighbours 8 O at 2.28–2.69 Å
Sn ×2; neighbours 6 O at 2.03 Å
Te ×2; neighbours 6 O at 1.91 Å
O ×4; neighbours 1 Te at 1.91 Å, 1 Sn at 2.03 Å, 3 Na at 2.30–2.69 Å
O ×4; neighbours 1 Te at 1.91 Å, 1 Sn at 2.05 Å, 3 Na at 2.30–2.68 Å
O ×4; neighbours 1 Te at 1.91 Å, 1 Sn at 2.04 Å, 2 Na at 2.28–2.43 Å
Volume 111.7 Å³ per formula unit, formation energy -1665 kJ/mol